Crystal structures (calculated, ±1.5 kcal/mol per atom)

ZrNiAl
Space group P-62m (No. 189), 9 atoms in the conventional cell
Cell: a = 6.873 Å, c = 3.482 Å
Zr ×3 at 0.5909 0.0000 0.0000; neighbours 5 Ni at 2.71–2.81 Å, 6 Al at 2.92–3.01 Å, 6 Zr at 3.48–3.60 Å
Al ×3 at 0.2496 0.0000 0.5000; neighbours 4 Ni at 2.44–2.63 Å, 6 Zr at 2.92–3.01 Å, 2 Al at 2.97 Å
Ni ×1 at 0.0000 0.0000 0.0000; neighbours 6 Al at 2.44 Å, 3 Zr at 2.81 Å
Ni ×2 at 0.3333 0.6667 0.5000; neighbours 3 Al at 2.63 Å, 6 Zr at 2.71 Å
Volume 47.5 Å³ per formula unit, formation energy -46 kcal/mol
Same arrangement of atoms: HoRhBi, NdNiIn, SmNiIn, TbPdIn

WI3O
Space group P4_2/mnm (No. 136), 20 atoms in the conventional cell
Cell: a = 12.530 Å, c = 3.774 Å
W ×4 at 0.1181 0.1181 0.0000; neighbours 2 O at 1.89 Å, 4 I at 2.65–2.82 Å
I ×4 at 0.8933 0.1067 0.0000; neighbours 2 W at 2.82 Å
I ×8 at 0.8910 0.6706 0.0000; neighbours 1 W at 2.65 Å
O ×4 at 0.1131 0.1131 0.5000; neighbours 2 W at 1.89 Å
Volume 148.1 Å³ per formula unit, formation energy -79 kcal/mol

NdFeO3
Space group Pnma (No. 62), 20 atoms in the conventional cell
Cell: a = 5.594 Å, b = 7.711 Å, c = 5.413 Å
Nd ×4 at 0.4450 0.7500 0.5124; neighbours 10 O at 2.33–3.30 Å
Fe ×4 at 0.0000 0.5000 0.5000; neighbours 6 O at 2.00–2.02 Å
O ×8 at 0.7975 0.4520 0.2015; neighbours 2 Fe at 2.01–2.02 Å, 3 Nd at 2.36–2.70 Å
O ×4 at 0.9730 0.2500 0.5910; neighbours 2 Fe at 2.00 Å, 4 Nd at 2.33–3.30 Å
Volume 58.4 Å³ per formula unit, formation energy -326 kcal/mol

TbCo5P3
Space group Pnma (No. 62), 36 atoms in the conventional cell
Cell: a = 11.732 Å, b = 3.641 Å, c = 10.278 Å
Tb ×4 at 0.7035 0.7500 0.5835; neighbours 8 P at 2.78–3.76 Å, 12 Co at 2.89–3.62 Å, 2 Tb at 3.64 Å
Co ×4 at 0.9897 0.7500 0.7146; neighbours 5 P at 2.22–2.57 Å, 8 Co at 2.63–2.76 Å, 2 Tb at 3.26–3.62 Å
Co ×4 at 0.4880 0.7500 0.4067; neighbours 4 P at 2.29–2.31 Å, 5 Co at 2.57–2.70 Å, 3 Tb at 2.89–3.11 Å
Co ×4 at 0.1764 0.7500 0.2203; neighbours 4 P at 2.17–2.33 Å, 5 Co at 2.57–2.75 Å, 3 Tb at 3.06–3.14 Å
Co ×4 at 0.6977 0.7500 0.8830; neighbours 4 P at 2.27–2.30 Å, 5 Co at 2.53–2.64 Å, 3 Tb at 2.98–3.08 Å
Co ×4 at 0.9324 0.7500 0.4673; neighbours 4 P at 2.15–2.23 Å, 7 Co at 2.51–2.76 Å, 1 Tb at 2.94 Å
P ×4 at 0.1123 0.7500 0.4182; neighbours 7 Co at 2.17–2.57 Å, 2 Tb at 2.83 Å
P ×4 at 0.8699 0.7500 0.2707; neighbours 7 Co at 2.15–2.46 Å, 3 Tb at 2.78–3.76 Å
P ×4 at 0.3907 0.7500 0.6011; neighbours 7 Co at 2.22–2.33 Å, 3 Tb at 2.85–3.67 Å
Volume 109.8 Å³ per formula unit, formation energy -177 kcal/mol

UIrGe
Space group Pnma (No. 62), 12 atoms in the conventional cell
Cell: a = 6.805 Å, b = 4.332 Å, c = 7.546 Å
U ×4 at 0.4913 0.7500 0.7965; neighbours 6 Ir at 2.86–3.28 Å, 6 Ge at 2.99–3.15 Å, 6 U at 3.47–4.33 Å
Ge ×4 at 0.8181 0.7500 0.0851; neighbours 4 Ir at 2.54–2.74 Å, 6 U at 2.99–3.15 Å
Ir ×4 at 0.7793 0.2500 0.9138; neighbours 4 Ge at 2.54–2.74 Å, 6 U at 2.86–3.28 Å
Volume 55.6 Å³ per formula unit, formation energy -51 kcal/mol

Li7Co5O12
Space group P-1 (No. 2), 24 atoms in the conventional cell
Cell: a = 5.600 Å, b = 5.659 Å, c = 7.400 Å, α = 67.79 °, β = 79.05 °, γ = 60.35 °
Li ×2 at 0.6633 0.0047 0.8321; neighbours 6 O at 1.98–2.11 Å
Li ×2 at 0.1624 0.0146 0.8255; neighbours 6 O at 2.05–2.14 Å
Li ×1 at 0.0000 0.0000 0.5000; neighbours 6 O at 2.05–2.11 Å
Li ×1 at 0.5000 0.0000 0.5000; neighbours 6 O at 2.05–2.11 Å
Li ×1 at 0.0000 0.5000 0.5000; neighbours 6 O at 1.99–2.02 Å
Co ×2 at 0.1640 0.5036 0.8304; neighbours 6 O at 1.87–1.93 Å
Co ×1 at 0.5000 0.5000 0.5000; neighbours 6 O at 1.87–1.91 Å
Co ×2 at 0.6689 0.5031 0.8293; neighbours 6 O at 1.86–1.92 Å
O ×2 at 0.8390 0.7285 0.6855; neighbours 2 Co at 1.86 Å, 4 Li at 1.99–2.09 Å
O ×2 at 0.3454 0.7244 0.6703; neighbours 3 Co at 1.91 Å, 3 Li at 2.05–2.09 Å
O ×2 at 0.5147 0.7140 0.0077; neighbours 3 Co at 1.91 Å, 3 Li at 2.08–2.14 Å
O ×2 at 0.0143 0.7178 0.0100; neighbours 3 Co at 1.90–1.93 Å, 3 Li at 2.05–2.14 Å
O ×2 at 0.1959 0.7215 0.3331; neighbours 2 Co at 1.87 Å, 4 Li at 1.98–2.11 Å
O ×2 at 0.6670 0.7209 0.3335; neighbours 2 Co at 1.87 Å, 4 Li at 1.98–2.11 Å
Volume 188.7 Å³ per formula unit, formation energy -962 kcal/mol


Crystal structures (±5 kJ/mol per atom)

CePdIn
Space group P-62m (No. 189), 9 atoms in the conventional cell
Cell: a = 7.677 Å, c = 3.958 Å
Ce ×3 at 0.4137 0.4137 0.5000; neighbours 5 Pd at 3.04–3.18 Å, 6 In at 3.25–3.41 Å, 6 Ce at 3.96–4.01 Å
In ×3 at 0.7490 0.7490 0.0000; neighbours 4 Pd at 2.76–2.93 Å, 6 Ce at 3.25–3.41 Å, 2 In at 3.34 Å
Pd ×1 at 0.0000 0.0000 0.5000; neighbours 6 In at 2.76 Å, 3 Ce at 3.18 Å
Pd ×2 at 0.6667 0.3333 0.0000; neighbours 3 In at 2.93 Å, 6 Ce at 3.04 Å
Volume 67.3 Å³ per formula unit, formation energy -262 kJ/mol

Na3Sm17Si12O50F2
Space group P3 (No. 143), 84 atoms in the conventional cell
Cell: a = 9.428 Å, c = 13.839 Å
Na ×1 at 0.6667 0.3333 0.7469; neighbours 6 O at 2.39–2.46 Å
Na ×1 at 0.0000 0.0000 0.9970; neighbours 9 O at 2.40–2.98 Å
Na ×1 at 0.0000 0.0000 0.4936; neighbours 6 O at 2.40–2.52 Å
Sm ×3 at 0.5664 0.6583 0.1238; neighbours 8 O at 2.24–3.18 Å
Sm ×3 at 0.5805 0.6568 0.6247; neighbours 7 O at 2.29–3.18 Å, 1 F at 2.39 Å
Sm ×1 at 0.6667 0.3333 0.5062; neighbours 9 O at 2.33–2.81 Å
Sm ×1 at 0.6667 0.3333 0.9922; neighbours 9 O at 2.42–2.69 Å
Sm ×1 at 0.6667 0.3333 0.2492; neighbours 9 O at 2.36–2.68 Å
Sm ×3 at 0.5769 0.9001 0.3754; neighbours 7 O at 2.25–2.59 Å
Sm ×3 at 0.5935 0.9147 0.8750; neighbours 7 O at 2.30–3.18 Å, 1 F at 2.41 Å
Sm ×1 at 0.0000 0.0000 0.2478; neighbours 9 O at 2.38–2.77 Å
Sm ×1 at 0.0000 0.0000 0.7486; neighbours 9 O at 2.38–2.70 Å
Si ×3 at 0.3614 0.0660 0.3733; neighbours 4 O at 1.60–1.64 Å
Si ×3 at 0.3595 0.0587 0.8735; neighbours 4 O at 1.61–1.64 Å
Si ×3 at 0.7351 0.0391 0.1242; neighbours 4 O at 1.61–1.63 Å
Si ×3 at 0.7257 0.0331 0.6236; neighbours 4 O at 1.61–1.63 Å
O ×1 at 0.3333 0.6667 0.1318; neighbours 3 Sm at 2.24 Å
O ×3 at 0.5830 0.5748 0.4664; neighbours 1 Si at 1.63 Å, 3 Sm at 2.33–2.81 Å
O ×3 at 0.5841 0.5665 0.9695; neighbours 1 Si at 1.64 Å, 3 Sm at 2.34–2.69 Å
O ×3 at 0.5841 0.5637 0.2794; neighbours 1 Si at 1.64 Å, 3 Sm at 2.37–2.68 Å
O ×3 at 0.5633 0.5884 0.7875; neighbours 1 Si at 1.63 Å, 3 Sm at 2.33–3.18 Å
O ×3 at 0.4598 0.2657 0.3781; neighbours 1 Si at 1.63 Å, 3 Sm at 2.40–2.48 Å
O ×3 at 0.4537 0.2574 0.8706; neighbours 1 Si at 1.62 Å, 2 Sm at 2.30–2.44 Å, 1 Na at 2.46 Å
O ×3 at 0.5016 0.3419 0.1236; neighbours 1 Si at 1.63 Å, 3 Sm at 2.36–2.73 Å
O ×3 at 0.5045 0.3603 0.6235; neighbours 1 Si at 1.61 Å, 2 Sm at 2.33–2.52 Å, 1 Na at 2.39 Å
O ×1 at 0.3333 0.6667 0.3757; neighbours 3 Sm at 2.25 Å
O ×3 at 0.6543 0.9104 0.0353; neighbours 1 Si at 1.63 Å, 3 Sm at 2.30–3.18 Å, 1 Na at 2.98 Å
O ×3 at 0.6422 0.8981 0.5376; neighbours 1 Si at 1.63 Å, 3 Sm at 2.33–3.18 Å
O ×3 at 0.6781 0.9203 0.2191; neighbours 1 Si at 1.63 Å, 3 Sm at 2.33–2.77 Å
O ×3 at 0.6844 0.9176 0.7191; neighbours 1 Si at 1.63 Å, 3 Sm at 2.32–2.70 Å
O ×3 at 0.9324 0.1419 0.1260; neighbours 1 Si at 1.61 Å, 2 Sm at 2.38–2.43 Å, 1 Na at 2.50 Å
O ×3 at 0.9239 0.1397 0.6218; neighbours 1 Si at 1.62 Å, 2 Sm at 2.29–2.51 Å, 1 Na at 2.52 Å
O ×3 at 0.8118 0.8338 0.3694; neighbours 1 Si at 1.60 Å, 2 Sm at 2.38–2.59 Å, 1 Na at 2.40 Å
O ×3 at 0.8133 0.8365 0.8718; neighbours 1 Si at 1.61 Å, 2 Sm at 2.38–2.52 Å, 1 Na at 2.40 Å
F ×1 at 0.3333 0.6667 0.6446; neighbours 3 Sm at 2.39 Å
F ×1 at 0.3333 0.6667 0.8904; neighbours 3 Sm at 2.41 Å
Volume 1065.3 Å³ per formula unit, formation energy -29049 kJ/mol

LiSm3BiRu4O14
Space group R3m (No. 160), 69 atoms in the conventional cell
Cell: a = 7.341 Å, c = 17.603 Å
Li ×3 at 0.0000 0.0000 0.6379; neighbours 4 O at 1.88–2.12 Å
Sm ×9 at 0.8287 0.1713 0.5355; neighbours 8 O at 2.20–2.58 Å
Bi ×3 at 0.0000 0.0000 0.3735; neighbours 8 O at 2.14–2.54 Å
Ru ×3 at 0.0000 0.0000 0.8756; neighbours 6 O at 1.99–2.05 Å
Ru ×9 at 0.1700 0.8300 0.7075; neighbours 6 O at 1.98–2.05 Å
O ×3 at 0.0000 0.0000 0.2518; neighbours 1 Bi at 2.14 Å, 3 Sm at 2.24 Å
O ×3 at 0.0000 0.0000 0.5174; neighbours 1 Li at 2.12 Å, 3 Sm at 2.20 Å, 1 Bi at 2.53 Å
O ×9 at 0.1413 0.2826 0.8195; neighbours 2 Ru at 2.00–2.05 Å, 2 Sm at 2.44 Å
O ×9 at 0.8628 0.7256 0.6783; neighbours 1 Li at 1.88 Å, 2 Ru at 2.05 Å, 1 Bi at 2.54 Å, 1 Sm at 2.55 Å
O ×9 at 0.1960 0.3920 0.5966; neighbours 2 Ru at 1.98 Å, 2 Sm at 2.58 Å
O ×9 at 0.8044 0.6087 0.4007; neighbours 2 Ru at 1.99 Å, 1 Sm at 2.39 Å, 1 Bi at 2.53 Å
Volume 273.8 Å³ per formula unit, formation energy -4433 kJ/mol

Nd2Al3Ge
Space group Pmm2 (No. 25), 6 atoms in the conventional cell
Cell: a = 4.151 Å, b = 4.326 Å, c = 7.483 Å
Nd ×1 at 0.5000 0.5000 0.0068; neighbours 2 Ge at 3.21 Å, 10 Al at 3.23–3.29 Å, 8 Nd at 4.15–4.40 Å
Nd ×1 at 0.5000 0.0000 0.4940; neighbours 8 Al at 3.21–3.27 Å, 4 Ge at 3.23 Å, 8 Nd at 4.15–4.40 Å
Al ×1 at 0.0000 0.0000 0.8315; neighbours 3 Al at 2.49–2.51 Å, 6 Nd at 3.27 Å
Al ×1 at 0.0000 0.0000 0.1668; neighbours 2 Ge at 2.50 Å, 1 Al at 2.51 Å, 6 Nd at 3.21–3.23 Å
Al ×1 at 0.0000 0.5000 0.6659; neighbours 1 Ge at 2.48 Å, 2 Al at 2.49 Å, 6 Nd at 3.26–3.29 Å
Ge ×1 at 0.0000 0.5000 0.3349; neighbours 3 Al at 2.48–2.50 Å, 6 Nd at 3.21 Å
Volume 134.4 Å³ per formula unit, formation energy -383 kJ/mol

InH10N2Cl5O
Space group Pnma (No. 62), 76 atoms in the conventional cell
Cell: a = 13.875 Å, b = 10.083 Å, c = 6.961 Å
In ×4 at 0.8858 0.7500 0.6987; neighbours 1 O at 2.22 Å, 5 Cl at 2.46–2.51 Å
H ×8 at 0.9609 0.1722 0.5573; neighbours 1 O at 0.97 Å
H ×8 at 0.9369 0.0020 0.2031; neighbours 1 N at 1.02 Å
H ×8 at 0.8316 0.5788 0.2096; neighbours 1 N at 1.03 Å
H ×8 at 0.8605 0.0188 0.0215; neighbours 1 N at 1.02 Å
H ×8 at 0.8344 0.4132 0.2348; neighbours 1 N at 1.03 Å
N ×8 at 0.8654 0.4931 0.1673; neighbours 4 H at 1.02 Å
Cl ×4 at 0.9946 0.7500 0.9778; neighbours 1 In at 2.46 Å
Cl ×8 at 0.8968 0.5012 0.6883; neighbours 1 In at 2.51 Å
Cl ×4 at 0.7807 0.7500 0.4125; neighbours 1 In at 2.47 Å
Cl ×4 at 0.7582 0.2500 0.4067; neighbours 1 In at 2.47 Å
O ×4 at 0.9866 0.2500 0.4929; neighbours 2 H at 0.97 Å, 1 In at 2.22 Å
Volume 243.5 Å³ per formula unit, formation energy -1647 kJ/mol

MgRhVO4
Space group P-1 (No. 2), 7 atoms in the conventional cell
Cell: a = 2.951 Å, b = 4.899 Å, c = 4.954 Å, α = 92.13 °, β = 90.53 °, γ = 90.47 °
Mg ×1 at 0.5000 0.5000 0.0000; neighbours 6 O at 1.94–2.09 Å
V ×1 at 0.0000 0.5000 0.5000; neighbours 6 O at 1.95–2.13 Å
Rh ×1 at 0.5000 0.0000 0.0000; neighbours 6 O at 2.08 Å
O ×2 at 0.9997 0.2447 0.8381; neighbours 2 Mg at 2.06–2.09 Å, 2 Rh at 2.08 Å, 1 V at 2.13 Å
O ×2 at 0.4880 0.7121 0.6778; neighbours 1 Mg at 1.94 Å, 2 V at 1.95–2.03 Å, 1 Rh at 2.09 Å
Volume 71.6 Å³ per formula unit, formation energy -1274 kJ/mol

Na3Mg
Space group P6_3/mmc (No. 194), 8 atoms in the conventional cell
Cell: a = 7.153 Å, c = 5.839 Å
Na ×6 at 0.3416 0.1708 0.7500; neighbours 8 Na at 3.49–3.67 Å, 4 Mg at 3.55–3.58 Å
Mg ×2 at 0.3333 0.6667 0.7500; neighbours 12 Na at 3.55–3.58 Å
Volume 129.4 Å³ per formula unit, formation energy 32 kJ/mol

BaCuYSbO5
Space group P4mm (No. 99), 9 atoms in the conventional cell
Cell: a = 4.079 Å, c = 7.493 Å
Ba ×1 at 0.5000 0.5000 0.9857; neighbours 12 O at 2.91–3.17 Å
Y ×1 at 0.5000 0.5000 0.4340; neighbours 8 O at 2.35–2.66 Å
Cu ×1 at 0.0000 0.0000 0.2733; neighbours 4 O at 2.04 Å
Sb ×1 at 0.0000 0.0000 0.6776; neighbours 5 O at 1.94–2.04 Å
O ×2 at 0.5000 0.0000 0.6621; neighbours 2 Sb at 2.04 Å, 2 Y at 2.66 Å, 2 Ba at 3.17 Å
O ×2 at 0.5000 0.0000 0.2785; neighbours 2 Cu at 2.04 Å, 2 Y at 2.35 Å, 2 Ba at 3.00 Å
O ×1 at 0.0000 0.0000 0.9362; neighbours 1 Sb at 1.94 Å, 4 Ba at 2.91 Å
Volume 124.7 Å³ per formula unit, formation energy -1982 kJ/mol